## Relaxed crystal structures (computed, from a machine-learned potential, ±0.05 eV/atom)

### MgY2V2O7
Space group Cm (No. 8), 24 atoms in the conventional cell
Cell: a = 6.573 Å, b = 9.668 Å, c = 5.402 Å, β = 97.59 °
Y ×4 at 0.5080 0.8203 0.5036; neighbours 6 O at 2.22–2.29 Å
Mg ×2 at 0.0540 0.0000 0.4108; neighbours 5 O at 1.99–2.18 Å
V ×2 at 0.2587 0.0000 0.9071; neighbours 5 O at 1.82–2.24 Å
V ×2 at 0.7251 0.0000 0.1021; neighbours 5 O at 1.91–2.11 Å
O ×4 at 0.2010 0.8590 0.6410; neighbours 1 V at 1.98 Å, 1 Mg at 2.01 Å, 2 Y at 2.22–2.27 Å
O ×2 at 0.4343 0.0000 0.2291; neighbours 2 V at 1.96–2.11 Å, 2 Y at 2.29 Å
O ×2 at 0.5679 0.0000 0.7766; neighbours 2 V at 1.92–2.24 Å, 2 Y at 2.28 Å
O ×2 at 0.0181 0.0000 0.0390; neighbours 2 V at 1.82–2.00 Å, 1 Mg at 1.99 Å
O ×4 at 0.8036 0.8526 0.3293; neighbours 1 V at 1.91 Å, 1 Mg at 2.18 Å, 2 Y at 2.27–2.29 Å
Volume 170.1 Å³ per formula unit, formation energy -3.056 eV/atom

### HoRu2P2
Space group I4/mmm (No. 139), 10 atoms in the conventional cell
Cell: a = 4.019 Å, c = 9.419 Å
Ho ×2 at 0.0000 0.0000 0.0000; neighbours 10 P at 3.07–3.54 Å, 8 Ru at 3.10 Å, 4 Ho at 4.02 Å
P ×4 at 0.5000 0.5000 0.8761; neighbours 1 P at 2.33 Å, 4 Ru at 2.33 Å, 5 Ho at 3.07–3.54 Å
Ru ×4 at 0.0000 0.5000 0.7500; neighbours 4 P at 2.33 Å, 4 Ru at 2.84 Å, 4 Ho at 3.10 Å
Volume 76.1 Å³ per formula unit, formation energy -1.066 eV/atom

### NbMo2Tc
Space group Fm-3m (No. 225), 16 atoms in the conventional cell
Cell: a = 6.304 Å
Nb ×4 at 0.0000 0.5000 0.0000; neighbours 8 Mo at 2.73 Å, 6 Tc at 3.15 Å
Tc ×4 at 0.0000 0.0000 0.0000; neighbours 8 Mo at 2.73 Å, 6 Nb at 3.15 Å
Mo ×8 at 0.7500 0.7500 0.7500; neighbours 4 Tc at 2.73 Å, 4 Nb at 2.73 Å, 6 Mo at 3.15 Å
Volume 62.6 Å³ per formula unit, formation energy -0.071 eV/atom